# Relaxed crystal structures (calculated, from a machine-learned potential, ±0.05 eV per atom)

YWFe6Co5
Space group Imm2 (No. 44), 26 atoms in the conventional cell
Cell: a = 4.691 Å, b = 8.430 Å, c = 8.434 Å
Y ×2 at 0.0000 0.0000 0.9959; neighbours 7 Co at 2.92–3.04 Å, 12 Fe at 3.01–3.22 Å, 1 W at 3.15 Å, 2 Y at 4.69 Å
Fe ×8 at 0.2494 0.2494 0.7474; neighbours 4 Fe at 2.34–2.42 Å, 5 Co at 2.41–2.60 Å, 1 W at 2.63 Å, 2 Y at 3.19–3.22 Å
Fe ×2 at 0.5000 0.0000 0.2234; neighbours 4 Fe at 2.42 Å, 4 Co at 2.61–2.67 Å, 2 W at 2.65 Å, 2 Y at 3.03 Å
Fe ×2 at 0.5000 0.0000 0.7728; neighbours 4 Fe at 2.42 Å, 6 Co at 2.56–2.69 Å, 2 Y at 3.01 Å
Co ×4 at 0.5000 0.1400 0.5001; neighbours 5 Co at 2.36–2.91 Å, 6 Fe at 2.57–2.61 Å, 2 W at 2.85 Å, 1 Y at 3.04 Å
Co ×2 at 0.0000 0.0000 0.6497; neighbours 1 W at 2.36 Å, 6 Fe at 2.54–2.56 Å, 6 Co at 2.65–2.91 Å, 1 Y at 2.92 Å
Co ×4 at 0.0000 0.7245 0.4995; neighbours 6 Fe at 2.41–2.69 Å, 1 W at 2.57 Å, 3 Co at 2.61–2.65 Å, 2 Y at 3.01 Å
W ×2 at 0.0000 0.0000 0.3695; neighbours 7 Co at 2.36–2.85 Å, 6 Fe at 2.63–2.65 Å, 1 Y at 3.15 Å
Volume 166.8 Å³ per formula unit, formation energy -0.15 eV per formula unit

Mo8P5
Space group Pm (No. 6), 13 atoms in the conventional cell
Cell: a = 6.536 Å, b = 3.201 Å, c = 9.363 Å, β = 109.65 °
Mo ×1 at 0.0038 0.5000 0.0027; neighbours 5 P at 2.42–2.53 Å, 10 Mo at 2.93–3.80 Å
Mo ×1 at 0.2394 0.5000 0.7799; neighbours 4 P at 2.35–2.59 Å, 10 Mo at 2.89–3.20 Å
Mo ×1 at 0.7906 0.5000 0.2499; neighbours 5 P at 2.35–2.51 Å, 10 Mo at 3.00–3.57 Å
Mo ×1 at 0.3581 0.5000 0.3061; neighbours 5 P at 2.41–2.45 Å, 10 Mo at 2.94–3.57 Å
Mo ×1 at 0.7985 0.5000 0.5717; neighbours 5 P at 2.38–2.55 Å, 10 Mo at 2.89–3.80 Å
Mo ×1 at 0.3976 0.0000 0.0530; neighbours 5 P at 2.42–3.02 Å, 11 Mo at 2.90–3.28 Å
Mo ×1 at 0.6099 0.0000 0.7812; neighbours 5 P at 2.40–2.49 Å, 10 Mo at 2.90–3.37 Å
Mo ×1 at 0.1283 0.0000 0.4968; neighbours 5 P at 2.43–3.19 Å, 11 Mo at 2.95–3.37 Å
P ×1 at 0.4246 0.5000 0.5750; neighbours 7 Mo at 2.41–2.59 Å
P ×1 at 0.6244 0.5000 0.9816; neighbours 7 Mo at 2.38–2.59 Å
P ×1 at 0.0603 0.0000 0.2078; neighbours 8 Mo at 2.43–3.02 Å
P ×1 at 0.6508 0.0000 0.3760; neighbours 8 Mo at 2.35–2.94 Å
P ×1 at 0.9810 0.0000 0.7885; neighbours 9 Mo at 2.35–3.19 Å
Volume 184.5 Å³ per formula unit, formation energy -6.71 eV per formula unit

Be4N6O19
Space group Pa-3 (No. 205), 232 atoms in the conventional cell
Cell: a = 13.750 Å
Be ×8 at 0.8005 0.1995 0.6995; neighbours 4 O at 1.61 Å
Be ×24 at 0.6199 0.2374 0.7539; neighbours 4 O at 1.62–1.63 Å
N ×24 at 0.6554 0.1183 0.6143; neighbours 3 O at 1.19–1.28 Å
N ×24 at 0.5949 0.1937 0.9326; neighbours 3 O at 1.19–1.29 Å
O ×8 at 0.7328 0.2672 0.7672; neighbours 4 Be at 1.61 Å
O ×24 at 0.7414 0.1102 0.6497; neighbours 1 N at 1.28 Å, 1 Be at 1.62 Å
O ×24 at 0.5968 0.1789 0.6540; neighbours 1 N at 1.28 Å, 1 Be at 1.62 Å
O ×24 at 0.6305 0.0703 0.5468; neighbours 1 N at 1.19 Å
O ×24 at 0.5795 0.1716 0.8434; neighbours 1 N at 1.28 Å, 1 Be at 1.63 Å
O ×24 at 0.6684 0.2485 0.9523; neighbours 1 N at 1.29 Å, 1 Be at 1.63 Å
O ×24 at 0.5431 0.1647 0.9953; neighbours 1 N at 1.19 Å
Volume 324.9 Å³ per formula unit, formation energy -28.26 eV per formula unit

ScAgCd2
Space group P4/mmm (No. 123), 4 atoms in the conventional cell
Cell: a = 4.231 Å, c = 4.484 Å
Sc ×1 at 0.5000 0.5000 0.5000; neighbours 4 Ag at 2.99 Å, 8 Cd at 3.08 Å, 4 Sc at 4.23 Å
Cd ×2 at 0.5000 0.0000 0.0000; neighbours 4 Cd at 2.99 Å, 4 Sc at 3.08 Å, 4 Ag at 3.08 Å
Ag ×1 at 0.0000 0.0000 0.5000; neighbours 4 Sc at 2.99 Å, 8 Cd at 3.08 Å
Volume 80.3 Å³ per formula unit, formation energy -0.61 eV per formula unit

Sm2B5
Space group P2_1/c (No. 14), 28 atoms in the conventional cell
Cell: a = 7.154 Å, b = 7.162 Å, c = 7.189 Å, β = 101.97 °
Sm ×4 at 0.2619 0.8156 0.7418; neighbours 12 B at 2.64–2.92 Å, 10 Sm at 3.60–4.93 Å
Sm ×4 at 0.2702 0.1890 0.3710; neighbours 12 B at 2.66–3.06 Å, 9 Sm at 3.60–4.36 Å
B ×4 at 0.0031 0.3267 0.5402; neighbours 5 B at 1.73–1.82 Å, 4 Sm at 2.66–2.73 Å
B ×4 at 0.9973 0.4613 0.3263; neighbours 5 B at 1.74–1.82 Å, 4 Sm at 2.64–2.73 Å
B ×4 at 0.0002 0.5901 0.9099; neighbours 3 B at 1.73–1.83 Å, 6 Sm at 2.78–2.95 Å
B ×4 at 0.1836 0.5017 0.5370; neighbours 5 B at 1.68–1.82 Å, 4 Sm at 2.65–2.72 Å
B ×4 at 0.5777 0.4925 0.4304; neighbours 2 B at 1.65–1.68 Å, 6 Sm at 2.71–3.06 Å
Volume 90.1 Å³ per formula unit, formation energy -4.24 eV per formula unit

Na5Ca2Ti2P5SO24
Space group P1 (No. 1), 117 atoms in the conventional cell
Cell: a = 8.881 Å, b = 8.885 Å, c = 21.445 Å, α = 90.92 °, β = 90.71 °, γ = 119.83 °
Na: neighbours 6 to 9 O at 2.24–3.04 Å
Ca: neighbours 6 to 7 O at 2.14–2.73 Å
Ti: neighbours 6 O at 1.82–2.16 Å
P: neighbours 4 O at 1.48–1.61 Å
S: neighbours 4 O at 1.44–1.50 Å
O: neighbours 0 to 1 S at 1.44–1.50 Å, 0 to 1 Ca at 2.14–2.73 Å, 0 to 3 Na at 2.24–3.04 Å, 0 to 1 P at 1.48–1.61 Å, 0 to 1 Ti at 1.82–2.16 Å
Volume 489.1 Å³ per formula unit, formation energy -105.18 eV per formula unit

MnH4Cl2O2
Space group C2/m (No. 12), 18 atoms in the conventional cell
Cell: a = 7.325 Å, b = 8.714 Å, c = 3.675 Å, β = 98.42 °
Mn ×2 at 0.0000 0.0000 0.0000; neighbours 2 O at 2.14 Å, 4 Cl at 2.51–2.58 Å
H ×8 at 0.4175 0.1885 0.8403; neighbours 1 O at 0.97 Å
Cl ×4 at 0.7571 0.0000 0.4413; neighbours 2 Mn at 2.51–2.58 Å
O ×4 at 0.5000 0.2549 0.0000; neighbours 2 H at 0.97 Å, 1 Mn at 2.14 Å
Volume 116.0 Å³ per formula unit, formation energy -12.02 eV per formula unit

MgMn6O11F
Space group P1 (No. 1), 19 atoms in the conventional cell
Cell: a = 4.950 Å, b = 5.523 Å, c = 7.274 Å, α = 81.38 °, β = 84.60 °, γ = 81.82 °
Mg ×1 at 0.5033 0.5035 0.4948; neighbours 1 F at 1.92 Å, 5 O at 1.92–2.09 Å
Mn ×1 at 0.4988 0.5042 0.9964; neighbours 6 O at 1.89–2.44 Å
Mn ×1 at 0.5544 0.8870 0.6867; neighbours 5 O at 1.87–2.02 Å
Mn ×1 at 0.4396 0.1241 0.3052; neighbours 5 O at 1.87–2.02 Å
Mn ×1 at 0.9999 0.3276 0.6741; neighbours 5 O at 1.78–1.94 Å, 1 F at 2.02 Å, 1 Mn at 2.73 Å
Mn ×1 at 0.9865 0.6681 0.3118; neighbours 5 O at 1.76–1.96 Å, 1 F at 2.08 Å, 1 Mn at 2.73 Å
Mn ×1 at 0.0021 0.0080 0.9984; neighbours 6 O at 1.85–1.93 Å, 2 Mn at 2.73 Å
O ×1 at 0.8746 0.3721 0.4305; neighbours 2 Mn at 1.86–1.90 Å, 1 Mg at 1.92 Å
O ×1 at 0.8671 0.0443 0.7578; neighbours 3 Mn at 1.78–2.02 Å
O ×1 at 0.8560 0.7035 0.0911; neighbours 3 Mn at 1.76–2.41 Å
O ×1 at 0.6602 0.1818 0.0833; neighbours 3 Mn at 1.87–1.92 Å
O ×1 at 0.6642 0.5318 0.7455; neighbours 3 Mn at 1.92–1.95 Å, 1 Mg at 2.09 Å
O ×1 at 0.6488 0.8349 0.4237; neighbours 3 Mn at 1.91–1.98 Å, 1 Mg at 2.04 Å
O ×1 at 0.3468 0.1774 0.5698; neighbours 3 Mn at 1.91–1.99 Å, 1 Mg at 2.04 Å
O ×1 at 0.3341 0.4800 0.2478; neighbours 3 Mn at 1.92–1.95 Å, 1 Mg at 2.08 Å
O ×1 at 0.3359 0.8265 0.9079; neighbours 3 Mn at 1.87–1.92 Å
O ×1 at 0.1324 0.9614 0.2329; neighbours 3 Mn at 1.85–2.02 Å
O ×1 at 0.1390 0.3023 0.9008; neighbours 3 Mn at 1.82–2.44 Å
F ×1 at 0.1426 0.6490 0.5699; neighbours 1 Mg at 1.92 Å, 2 Mn at 2.02–2.08 Å
Volume 194.1 Å³ per formula unit, formation energy -38.97 eV per formula unit